# Relaxed crystal structure (computed, from a machine-learned potential, ±5 kJ/mol per atom)

### Mg5Er
Space group P-6m2 (No. 187), 6 atoms in the conventional cell
Cell: a = 3.259 Å, c = 15.789 Å
Er ×1 at 0.3333 0.6667 0.0000
Mg ×2 at 0.6667 0.3333 0.1754
Mg ×2 at 0.3333 0.6667 0.3380
Mg ×1 at 0.6667 0.3333 0.5000
Volume 145.2 Å³ per formula unit, formation energy 5 kJ/mol